## Polymorphs of CuFe2H2As2O10 (calculated, ±3 kcal/mol)

a) P-1, 205.3 Å³ per formula unit, energy above the lowest 28.2 kcal/mol
   Fe: 5 O at 1.90–2.08 Å
   Cu: 4 O at 1.87–2.04 Å
   As: 4 O at 1.67–1.71 Å
   H: 1 O at 0.98 Å
   O: 0 to 1 As at 1.67–1.71 Å, 0 to 1 Cu at 1.87–2.04 Å, 0 to 2 Fe at 1.90–2.08 Å, 0 to 1 H at 0.98 Å
b) P-1, 183.1 Å³ per formula unit, energy above the lowest 30.5 kcal/mol
   Fe: 6 O at 1.89–2.24 Å
   Cu: 6 O at 1.91–2.38 Å
   As: 4 O at 1.65–1.76 Å
   H: 1 O at 0.99 Å
   O: 0 to 1 As at 1.65–1.76 Å, 1 to 2 Fe at 1.89–2.24 Å, 0 to 1 Cu at 1.91–2.38 Å, 0 to 1 H at 0.99 Å
c) Pbca, 183.1 Å³ per formula unit, energy above the lowest 0.0 kcal/mol
   Fe: 6 O at 1.91–2.18 Å
   Cu: 6 O at 1.93–2.42 Å
   As: 4 O at 1.66–1.70 Å
   H: 1 O at 0.98 Å
   O: 0 to 1 As at 1.66–1.70 Å, 0 to 1 Cu at 1.93–2.42 Å, 1 to 2 Fe at 1.91–2.18 Å, 0 to 1 H at 0.98 Å


## Polymorphs of CuFeO2 (±7 meV/atom)

a) R-3m, 45.0 Å³ per formula unit, energy above the lowest 0 meV/atom; a = 3.016 Å, c = 17.116 Å
   Fe (0.667, 0.333, 0.833): 6 O at 2.02 Å
   Cu (0.333, 0.667, 0.667): 2 O at 1.83 Å
   O (0.000, 0.000, 0.893): 1 Cu at 1.83 Å, 3 Fe at 2.02 Å

b) P6_3/mmc, 45.0 Å³ per formula unit, energy above the lowest 0 meV/atom; a = 3.016 Å, c = 11.410 Å
   Fe (0.000, 0.000, 0.000): 6 O at 2.02 Å
   Cu (0.333, 0.667, 0.250): 2 O at 1.83 Å
   O (0.667, 0.333, 0.911): 1 Cu at 1.83 Å, 3 Fe at 2.02 Å


## Polymorphs of CuFeP2O8 (±1.9 kcal/mol)

1) P2_1/m, 140.7 Å³ per formula unit, relative energy 0.0 kcal/mol; a = 4.861 Å, b = 5.846 Å, c = 9.950 Å, β = 95.5 °
   Fe: 6 O at 1.91–2.18 Å
   Cu: 4 O at 1.79–1.83 Å
   P: 4 O at 1.49–1.57 Å
   O: 1 P at 1.49–1.57 Å, 0 to 1 Fe at 1.91–2.18 Å, 0 to 1 Cu at 1.79–1.83 Å
2) P1, 139.1 Å³ per formula unit, relative energy 12.4 kcal/mol; a = 8.179 Å, b = 8.209 Å, c = 8.429 Å, α = 117.1 °, β = 93.2 °, γ = 118.1 °
   Fe: 6 O at 1.80–2.14 Å
   Cu: 6 O at 1.89–2.47 Å
   P: 4 O at 1.49–1.58 Å
   O: 1 P at 1.49–1.58 Å, 0 to 1 Fe at 1.80–2.14 Å, 0 to 2 Cu at 1.89–2.47 Å


## Polymorphs of CuGaO2 (±7 meV/atom)

A) P6_3/mmc, 43.4 Å³ per formula unit, relative energy 0 meV/atom
   Ga: 6 O at 1.98 Å
   Cu: 2 O at 1.85 Å
   O: 1 Cu at 1.85 Å, 3 Ga at 1.98 Å

B) R-3m, 43.3 Å³ per formula unit, relative energy 0 meV/atom
   Ga: 6 O at 1.98 Å
   Cu: 2 O at 1.85 Å
   O: 1 Cu at 1.85 Å, 3 Ga at 1.98 Å

C) Pna2_1, 47.2 Å³ per formula unit, relative energy 145 meV/atom
   Ga: 4 O at 1.84 Å
   Cu: 4 O at 2.03–2.30 Å
   O: 2 Ga at 1.84 Å, 2 Cu at 2.03–2.20 Å
   O: 2 Ga at 1.84 Å, 2 Cu at 2.03–2.30 Å